Crystal structure (calculated, from a machine-learned potential, ±0.7 kcal/mol per atom)

Ce5C2Br9
Space group Pnma (No. 62), 64 atoms in the conventional cell
Cell: a = 11.137 Å, b = 9.787 Å, c = 16.333 Å
Ce ×8 at 0.6891 0.0476 0.9491; neighbours 2 C at 2.46 Å, 6 Br at 3.01–3.31 Å
Ce ×4 at 0.4318 0.2500 0.6608; neighbours 1 C at 2.27 Å, 6 Br at 3.07–3.28 Å
Ce ×4 at 0.4657 0.2500 0.4343; neighbours 2 C at 2.41–2.52 Å, 7 Br at 2.89–3.28 Å
Ce ×4 at 0.3653 0.7500 0.8490; neighbours 1 C at 2.33 Å, 7 Br at 2.96–3.50 Å
C ×4 at 0.2452 0.2500 0.4701; neighbours 1 C at 1.47 Å, 4 Ce at 2.33–2.52 Å
C ×4 at 0.6791 0.7500 0.4560; neighbours 1 C at 1.47 Å, 4 Ce at 2.27–2.47 Å
Br ×8 at 0.0697 0.5381 0.3878; neighbours 3 Ce at 2.98–3.09 Å
Br ×4 at 0.8395 0.7500 0.2876; neighbours 4 Ce at 3.14–3.31 Å
Br ×8 at 0.6145 0.4280 0.5610; neighbours 4 Ce at 3.08–3.28 Å
Br ×4 at 0.1140 0.7500 0.5595; neighbours 3 Ce at 3.03–3.15 Å
Br ×8 at 0.1339 0.0533 0.1768; neighbours 4 Ce at 3.01–3.41 Å
Br ×4 at 0.3728 0.2500 0.2689; neighbours 3 Ce at 2.89–3.50 Å
Volume 445.1 Å³ per formula unit, formation energy -686 kcal/mol